## Relaxed crystal structures (computed, ±0.7 kcal/mol per atom)

### Sb5O7F
Space group P-1 (No. 2), 26 atoms in the conventional cell
Cell: a = 4.083 Å, b = 9.002 Å, c = 11.826 Å, α = 98.92 °, β = 90.34 °, γ = 90.25 °
Sb ×2 at 0.7560 0.2807 0.2969; neighbours 4 O at 1.99–2.15 Å
Sb ×2 at 0.2590 0.3309 0.5250; neighbours 4 O at 1.95–2.20 Å
Sb ×2 at 0.7529 0.3571 0.8717; neighbours 4 O at 2.05–2.17 Å, 1 F at 2.12 Å
Sb ×2 at 0.7493 0.9297 0.1021; neighbours 4 O at 1.97–2.23 Å
Sb ×2 at 0.2745 0.9148 0.3555; neighbours 4 O at 1.97–2.42 Å
O ×2 at 0.2595 0.2753 0.3510; neighbours 3 Sb at 2.04–2.15 Å
O ×2 at 0.7620 0.2753 0.4670; neighbours 3 Sb at 2.02–2.20 Å
O ×2 at 0.7503 0.3035 0.6966; neighbours 2 Sb at 1.97–2.05 Å
O ×2 at 0.7447 0.0579 0.2550; neighbours 2 Sb at 1.99 Å
O ×2 at 0.2487 0.2783 0.8650; neighbours 3 Sb at 1.97–2.17 Å
O ×2 at 0.2649 0.1340 0.5744; neighbours 3 Sb at 1.95–2.42 Å
O ×2 at 0.2556 0.8867 0.1593; neighbours 4 Sb at 2.17–2.29 Å
F ×2 at 0.2481 0.7201 0.9678; neighbours 1 Sb at 2.12 Å
Volume 214.7 Å³ per formula unit, formation energy -443 kcal/mol

---

### Sb4O5F2
Space group P1 (No. 1), 44 atoms in the conventional cell
Cell: a = 5.526 Å, b = 11.260 Å, c = 13.977 Å, α = 67.75 °, β = 78.87 °, γ = 76.32 °
Sb ×1 at 0.1078 0.6184 0.0367; neighbours 2 O at 1.99–2.02 Å, 1 F at 2.01 Å
Sb ×1 at 0.4242 0.2361 0.1015; neighbours 3 O at 1.97–2.00 Å
Sb ×1 at 0.3451 0.8264 0.1499; neighbours 3 O at 1.94–1.97 Å
Sb ×1 at 0.6070 0.4282 0.2307; neighbours 3 O at 2.01–2.41 Å, 1 F at 2.03 Å
Sb ×1 at 0.9216 0.0677 0.2961; neighbours 3 O at 1.98–2.25 Å, 1 F at 2.06 Å
Sb ×1 at 0.8407 0.6600 0.3218; neighbours 3 O at 1.93–1.97 Å
Sb ×1 at 0.1003 0.3051 0.3741; neighbours 3 O at 1.96–2.04 Å
Sb ×1 at 0.4188 0.9128 0.4369; neighbours 3 O at 1.95–2.31 Å, 1 F at 2.02 Å
Sb ×1 at 0.6137 0.0877 0.5626; neighbours 3 O at 1.95–2.30 Å, 1 F at 2.02 Å
Sb ×1 at 0.9265 0.7017 0.6231; neighbours 3 O at 1.96–2.04 Å
Sb ×1 at 0.1303 0.3439 0.6810; neighbours 3 O at 1.94–1.96 Å
Sb ×1 at 0.1130 0.9320 0.7044; neighbours 3 O at 1.98–2.24 Å, 1 F at 2.05 Å
Sb ×1 at 0.4254 0.5717 0.7646; neighbours 3 O at 2.01–2.43 Å, 1 F at 2.03 Å
Sb ×1 at 0.6289 0.1785 0.8477; neighbours 3 O at 1.95 Å
Sb ×1 at 0.6035 0.7568 0.9025; neighbours 3 O at 1.96–2.01 Å
Sb ×1 at 0.9233 0.3707 0.9637; neighbours 2 O at 1.99–2.02 Å, 1 F at 2.01 Å
O ×1 at 0.4288 0.7422 0.0445; neighbours 2 Sb at 1.97–2.00 Å
O ×1 at 0.6805 0.3406 0.0925; neighbours 3 Sb at 1.99–2.41 Å
O ×1 at 0.1766 0.3918 0.0399; neighbours 2 Sb at 1.97–2.02 Å
O ×1 at 0.0560 0.7393 0.1981; neighbours 2 Sb at 1.93 Å
O ×1 at 0.5570 0.6893 0.2471; neighbours 2 Sb at 1.94 Å
O ×1 at 0.3526 0.3153 0.2532; neighbours 2 Sb at 1.96–2.02 Å
O ×1 at 0.8476 0.2689 0.3043; neighbours 3 Sb at 2.01–2.25 Å
O ×1 at 0.9278 0.4862 0.3079; neighbours 2 Sb at 1.97 Å
O ×1 at 0.6753 0.0212 0.4219; neighbours 3 Sb at 1.98–2.30 Å
O ×1 at 0.1724 0.0689 0.3794; neighbours 2 Sb at 1.95–1.98 Å
O ×1 at 0.3607 0.9774 0.5791; neighbours 3 Sb at 1.98–2.31 Å
O ×1 at 0.8616 0.9326 0.6207; neighbours 2 Sb at 1.95–1.98 Å
O ×1 at 0.1004 0.5193 0.6847; neighbours 2 Sb at 1.96–1.98 Å
O ×1 at 0.6745 0.6854 0.7449; neighbours 2 Sb at 1.96–2.01 Å
O ×1 at 0.1803 0.7321 0.6956; neighbours 3 Sb at 2.01–2.24 Å
O ×1 at 0.8018 0.3222 0.7585; neighbours 2 Sb at 1.94 Å
O ×1 at 0.3016 0.2757 0.8059; neighbours 2 Sb at 1.95 Å
O ×1 at 0.3498 0.6522 0.9082; neighbours 3 Sb at 1.99–2.43 Å
O ×1 at 0.8539 0.6004 0.9587; neighbours 2 Sb at 1.96–2.02 Å
O ×1 at 0.6017 0.2442 0.9611; neighbours 2 Sb at 1.96–2.00 Å
F ×1 at 0.0880 0.1832 0.0230; neighbours 1 Sb at 2.01 Å
F ×1 at 0.5824 0.9267 0.2914; neighbours 1 Sb at 2.02 Å
F ×1 at 0.0876 0.8737 0.3423; neighbours 1 Sb at 2.06 Å
F ×1 at 0.4318 0.4249 0.3731; neighbours 1 Sb at 2.03 Å
F ×1 at 0.5912 0.5832 0.6196; neighbours 1 Sb at 2.03 Å
F ×1 at 0.9573 0.1269 0.6559; neighbours 1 Sb at 2.05 Å
F ×1 at 0.4591 0.0727 0.7089; neighbours 1 Sb at 2.02 Å
F ×1 at 0.9362 0.8057 0.9821; neighbours 1 Sb at 2.01 Å
Volume 194.2 Å³ per formula unit, formation energy -429 kcal/mol